## Crystal structures (calculated, from a machine-learned potential, ±5 kJ/mol per atom)

VH13CP2N3O11
Space group C2/c (No. 15), 248 atoms in the conventional cell
Cell: a = 13.762 Å, b = 11.545 Å, c = 13.931 Å, β = 94.06 °
V ×8 at 0.3564 0.9139 0.5121
P ×8 at 0.8306 0.1683 0.6219
P ×8 at 0.4355 0.9043 0.8701
H ×8 at 0.1458 0.8787 0.7323
H ×8 at 0.1896 0.8703 0.9841
H ×8 at 0.9796 0.0102 0.3904
H ×8 at 0.4434 0.6167 0.4451
H ×8 at 0.3583 0.7034 0.7749
H ×8 at 0.2091 0.9423 0.8317
H ×8 at 0.3589 0.7680 0.0053
H ×8 at 0.1903 0.0100 0.1015
H ×8 at 0.2670 0.9393 0.1625
H ×8 at 0.4058 0.8151 0.2505
H ×8 at 0.4897 0.6968 0.6229
H ×8 at 0.4364 0.8583 0.1368
H ×8 at 0.4064 0.9585 0.7226
C ×8 at 0.3607 0.7068 0.1411
N ×8 at 0.1714 0.8745 0.8021
N ×8 at 0.3487 0.6969 0.0460
N ×8 at 0.4054 0.7999 0.1793
O ×8 at 0.0714 0.9318 0.6106
O ×8 at 0.1806 0.8518 0.2680
O ×8 at 0.2309 0.9227 0.4303
O ×8 at 0.3062 0.7919 0.5972
O ×8 at 0.4383 0.6369 0.6006
O ×8 at 0.2539 0.9726 0.0993
O ×8 at 0.4191 0.8354 0.4454
O ×8 at 0.4302 0.7769 0.8449
O ×8 at 0.3824 0.9287 0.9596
O ×8 at 0.3822 0.9769 0.7862
O ×8 at 0.4584 0.9477 0.6201
Volume 276.0 Å³ per formula unit, formation energy -4002 kJ/mol

Ba2LuSbO6
Space group P1 (No. 1), 10 atoms in the conventional cell
Cell: a = 4.906 Å, b = 6.307 Å, c = 6.582 Å, α = 108.94 °, β = 101.37 °, γ = 95.71 °
Ba ×1 at 0.8391 0.7389 0.1925
Ba ×1 at 0.1809 0.4578 0.6209
Lu ×1 at 0.6760 0.9982 0.7217
Sb ×1 at 0.3922 0.1605 0.1168
O ×1 at 0.4285 0.8532 0.9391
O ×1 at 0.6769 0.6276 0.5409
O ×1 at 0.9854 0.0923 0.0308
O ×1 at 0.4891 0.2943 0.9011
O ×1 at 0.4279 0.6971 0.4148
O ×1 at 0.9041 0.0802 0.5216
Volume 185.9 Å³ per formula unit, formation energy -2418 kJ/mol

Rb2YTiP3O12
Space group P2_1 (No. 4), 152 atoms in the conventional cell
Cell: a = 10.191 Å, b = 10.169 Å, c = 20.296 Å, β = 90.10 °
Rb: neighbours 13 to 15 O at 2.79–3.76 Å
Y: neighbours 6 O at 2.16–2.26 Å
Ti: neighbours 6 O at 1.87–2.04 Å
P: neighbours 4 O at 1.51–1.56 Å
O: neighbours 1 P at 1.51–1.56 Å, 0 to 1 Y at 2.16–2.26 Å, 1 to 3 Rb at 2.79–3.76 Å, 0 to 1 Ti at 1.87–2.04 Å
Volume 262.9 Å³ per formula unit, formation energy -5465 kJ/mol

Mg6CrB
Space group Amm2 (No. 38), 16 atoms in the conventional cell
Cell: a = 3.307 Å, b = 9.269 Å, c = 10.194 Å
Mg ×4 at 0.0000 0.6659 0.1191
Mg ×2 at 0.0000 0.5000 0.8414
Mg ×4 at 0.5000 0.7638 0.8701
Mg ×2 at 0.5000 0.5000 0.5913
Cr ×2 at 0.0000 0.5000 0.3534
B ×2 at 0.5000 0.5000 0.2355
Volume 156.2 Å³ per formula unit, formation energy 171 kJ/mol

SrMg
Space group Pmma (No. 51), 4 atoms in the conventional cell
Cell: a = 5.892 Å, b = 4.168 Å, c = 5.890 Å
Sr ×2 at 0.7500 0.0000 0.7489
Mg ×2 at 0.2500 0.5000 0.7521
Volume 72.3 Å³ per formula unit, formation energy -11 kJ/mol

LuAs
Space group Fm-3m (No. 225), 8 atoms in the conventional cell
Cell: a = 5.660 Å
Lu ×4 at 0.5000 0.0000 0.0000
As ×4 at 0.0000 0.0000 0.0000
Volume 45.3 Å³ per formula unit, formation energy -327 kJ/mol
Same arrangement of atoms: YbZn, DyAs, GdSb, TlC